Crystal structures (computed, machine-learned potential, ±0.03 eV per atom)

LiVF4
Space group Pnma (No. 62), 24 atoms in the conventional cell
Cell: a = 9.766 Å, b = 6.071 Å, c = 4.484 Å
Li ×4 at 0.2242 0.2500 0.0248; neighbours 6 F at 1.94–2.26 Å
V ×4 at 0.0000 0.0000 0.5000; neighbours 6 F at 1.87–1.98 Å
F ×8 at 0.1579 0.0078 0.2658; neighbours 1 V at 1.87 Å, 2 Li at 1.94–2.26 Å
F ×4 at 0.0861 0.7500 0.7102; neighbours 2 V at 1.97 Å, 1 Li at 2.03 Å
F ×4 at 0.0739 0.2500 0.7331; neighbours 1 Li at 1.97 Å, 2 V at 1.98 Å
Volume 66.5 Å³ per formula unit, formation energy -18.83 eV per formula unit

Li2VF6
Space group P1 (No. 1), 72 atoms in the conventional cell
Cell: a = 9.388 Å, b = 9.706 Å, c = 10.890 Å, α = 63.60 °, β = 64.79 °, γ = 89.88 °
Li: neighbours 4 to 6 F at 1.82–2.33 Å
V: neighbours 6 F at 1.72–1.97 Å
F: neighbours 0 to 3 Li at 1.82–2.33 Å, 1 V at 1.72–1.97 Å
Volume 97.8 Å³ per formula unit, formation energy -27.54 eV per formula unit

LiVF4
Space group P2_1/c (No. 14), 24 atoms in the conventional cell
Cell: a = 5.472 Å, b = 4.625 Å, c = 10.147 Å, β = 95.97 °
Li ×4 at 0.8982 0.0090 0.6244; neighbours 6 F at 1.94–2.14 Å
V ×4 at 0.3647 0.5127 0.6256; neighbours 6 F at 1.86–2.01 Å
F ×4 at 0.1120 0.3194 0.6985; neighbours 1 V at 1.86 Å, 2 Li at 1.95–2.01 Å
F ×4 at 0.1606 0.8044 0.5503; neighbours 1 V at 1.86 Å, 2 Li at 1.94–1.97 Å
F ×4 at 0.3544 0.1883 0.9494; neighbours 2 V at 1.96–2.01 Å, 1 Li at 2.11 Å
F ×4 at 0.4061 0.7184 0.7991; neighbours 2 V at 1.95–1.99 Å, 1 Li at 2.14 Å
Volume 63.9 Å³ per formula unit, formation energy -19.18 eV per formula unit